## Crystal structures (computed, ±5 kJ/mol per atom)

FeCoSi
Space group Pnma (No. 62), 12 atoms in the conventional cell
Cell: a = 4.879 Å, b = 3.782 Å, c = 7.155 Å
Fe ×4 at 0.5409 0.2500 0.2689; neighbours 6 Si at 2.42–3.12 Å, 2 Fe at 2.45 Å, 6 Co at 2.49–2.74 Å
Co ×4 at 0.6841 0.2500 0.9345; neighbours 5 Si at 2.31–2.56 Å, 6 Fe at 2.49–2.74 Å, 2 Co at 2.77 Å
Si ×4 at 0.7066 0.2500 0.6033; neighbours 5 Co at 2.31–2.56 Å, 6 Fe at 2.42–3.12 Å
Volume 33.0 Å³ per formula unit, formation energy -88 kJ/mol

TiFeCoSi
Space group F-43m (No. 216), 16 atoms in the conventional cell
Cell: a = 5.720 Å
Ti ×4 at 0.2500 0.7500 0.7500; neighbours 4 Co at 2.48 Å, 4 Fe at 2.48 Å, 6 Si at 2.86 Å
Fe ×4 at 0.5000 0.5000 0.5000; neighbours 4 Ti at 2.48 Å, 4 Si at 2.48 Å, 6 Co at 2.86 Å
Co ×4 at 0.0000 0.0000 0.0000; neighbours 4 Si at 2.48 Å, 4 Ti at 2.48 Å, 6 Fe at 2.86 Å
Si ×4 at 0.2500 0.7500 0.2500; neighbours 4 Co at 2.48 Å, 4 Fe at 2.48 Å, 6 Ti at 2.86 Å
Volume 46.8 Å³ per formula unit, formation energy -229 kJ/mol
Same arrangement of atoms: MnRhNiSn, MnNiPdSn, LiMgPdSn, LiMgPtSn

VFeCoSi
Space group F-43m (No. 216), 16 atoms in the conventional cell
Cell: a = 5.650 Å
V ×4 at 0.5000 0.0000 0.0000; neighbours 4 Fe at 2.45 Å, 4 Co at 2.45 Å, 6 Si at 2.82 Å
Fe ×4 at 0.2500 0.2500 0.2500; neighbours 4 Si at 2.45 Å, 4 V at 2.45 Å, 6 Co at 2.82 Å
Co ×4 at 0.7500 0.2500 0.2500; neighbours 4 Si at 2.45 Å, 4 V at 2.45 Å, 6 Fe at 2.82 Å
Si ×4 at 0.5000 0.0000 0.5000; neighbours 4 Co at 2.45 Å, 4 Fe at 2.45 Å, 6 V at 2.82 Å
Volume 45.1 Å³ per formula unit, formation energy -152 kJ/mol
Same arrangement of atoms: VFeCoAl, MnNiPdSn, MnPdAgIn, MnNiCuSn

SmFeCo
Space group Imma (No. 74), 12 atoms in the conventional cell
Cell: a = 5.115 Å, b = 5.328 Å, c = 7.180 Å
Sm ×4 at 0.0000 0.2500 0.3738; neighbours 6 Fe at 2.99–3.09 Å, 6 Co at 3.00–3.02 Å, 4 Sm at 3.11–3.22 Å
Fe ×4 at 0.7500 0.7500 0.2500; neighbours 2 Fe at 2.56 Å, 4 Co at 2.58 Å, 6 Sm at 2.99–3.09 Å
Co ×4 at 0.5000 0.5000 0.5000; neighbours 4 Fe at 2.58 Å, 2 Co at 2.66 Å, 6 Sm at 3.00–3.02 Å
Volume 48.9 Å³ per formula unit, formation energy -30 kJ/mol

Sm4Fe31Co3
Space group P1 (No. 1), 38 atoms in the conventional cell
Cell: a = 6.415 Å, b = 6.443 Å, c = 12.858 Å, α = 82.69 °, β = 82.31 °, γ = 82.52 °
Sm ×1 at 0.3403 0.3420 0.6703; neighbours 17 Fe at 2.98–3.27 Å, 2 Co at 3.11 Å, 4 Sm at 3.99–4.92 Å
Sm ×1 at 0.3392 0.3408 0.1703; neighbours 18 Fe at 2.99–3.27 Å, 1 Co at 3.12 Å, 4 Sm at 3.99–4.92 Å
Sm ×1 at 0.6605 0.6596 0.8299; neighbours 16 Fe at 2.99–3.28 Å, 3 Co at 3.20–3.25 Å, 4 Sm at 3.99–4.92 Å
Sm ×1 at 0.6600 0.6587 0.3299; neighbours 16 Fe at 2.98–3.28 Å, 3 Co at 3.19–3.24 Å, 4 Sm at 3.99–4.92 Å
Fe ×1 at 0.2919 0.7084 0.9989; neighbours 11 Fe at 2.44–3.54 Å, 2 Sm at 3.00–3.04 Å
Fe ×1 at 0.2969 0.7039 0.4991; neighbours 10 Fe at 2.45–3.46 Å, 1 Co at 2.63 Å, 2 Sm at 2.98–3.01 Å
Fe ×1 at 0.0012 0.2899 0.8550; neighbours 9 Fe at 2.44–2.75 Å, 1 Co at 2.53 Å, 2 Sm at 3.02–3.03 Å
Fe ×1 at 0.0000 0.2892 0.3555; neighbours 9 Fe at 2.44–2.74 Å, 1 Co at 2.52 Å, 2 Sm at 3.02 Å
Fe ×1 at 0.7035 0.0023 0.6484; neighbours 9 Fe at 2.45–3.42 Å, 2 Co at 2.54–2.62 Å, 2 Sm at 2.99–3.01 Å
Fe ×1 at 0.7009 0.0004 0.1492; neighbours 10 Fe at 2.45–3.41 Å, 1 Co at 2.62 Å, 2 Sm at 2.99 Å
Fe ×1 at 0.9995 0.7114 0.6447; neighbours 9 Fe at 2.44–2.73 Å, 1 Co at 2.52 Å, 2 Sm at 3.02 Å
Fe ×1 at 0.9977 0.7093 0.1454; neighbours 10 Fe at 2.44–2.75 Å, 2 Sm at 3.01–3.03 Å
Fe ×1 at 0.2982 1.0000 0.8508; neighbours 10 Fe at 2.45–3.42 Å, 1 Co at 2.62 Å, 2 Sm at 2.99 Å
Fe ×1 at 0.2981 0.9986 0.3512; neighbours 10 Fe at 2.45–3.41 Å, 1 Co at 2.62 Å, 2 Sm at 2.99–3.00 Å
Fe ×1 at 0.7044 0.2955 0.5011; neighbours 9 Fe at 2.44–3.46 Å, 2 Co at 2.54–2.63 Å, 2 Sm at 2.98–3.01 Å
Fe ×1 at 0.7085 0.2908 0.0010; neighbours 10 Fe at 2.44–3.54 Å, 1 Co at 2.53 Å, 2 Sm at 3.01–3.04 Å
Fe ×1 at 0.0007 0.0019 0.7493; neighbours 1 Co at 2.43 Å, 9 Fe at 2.44–2.62 Å, 2 Sm at 3.27–3.28 Å
Fe ×1 at 0.9993 0.0004 0.2499; neighbours 1 Co at 2.43 Å, 9 Fe at 2.44–2.60 Å, 2 Sm at 3.27 Å
Fe ×1 at 0.4995 0.0006 0.9998; neighbours 1 Co at 2.44 Å, 9 Fe at 2.44–2.60 Å, 2 Sm at 3.27 Å
Fe ×1 at 0.5003 0.0003 0.5001; neighbours 2 Co at 2.43 Å, 8 Fe at 2.44–2.60 Å, 2 Sm at 3.27 Å
Fe ×1 at 0.0007 0.4988 0.5007; neighbours 1 Co at 2.44 Å, 9 Fe at 2.44–2.62 Å, 2 Sm at 3.27–3.28 Å
Fe ×1 at 0.0006 0.4986 0.0005; neighbours 10 Fe at 2.44–2.62 Å, 2 Sm at 3.26–3.28 Å
Fe ×1 at 0.0958 0.0958 0.5478; neighbours 13 Fe at 2.39–2.79 Å, 1 Sm at 3.07 Å
Fe ×1 at 0.0952 0.0959 0.0478; neighbours 13 Fe at 2.39–2.79 Å, 1 Sm at 3.06 Å
Fe ×1 at 0.9045 0.9036 0.9523; neighbours 12 Fe at 2.39–2.80 Å, 1 Co at 2.63 Å, 1 Sm at 3.05 Å
Fe ×1 at 0.9053 0.9040 0.4522; neighbours 11 Fe at 2.39–2.79 Å, 2 Co at 2.62 Å, 1 Sm at 3.06 Å
Fe ×1 at 0.6563 0.6576 0.0772; neighbours 9 Fe at 2.45–2.64 Å, 3 Sm at 3.09–3.25 Å
Fe ×1 at 0.1539 0.6578 0.8284; neighbours 9 Fe at 2.45–2.65 Å, 3 Sm at 3.08–3.25 Å
Fe ×1 at 0.1542 0.6571 0.3285; neighbours 9 Fe at 2.45–2.65 Å, 3 Sm at 3.08–3.25 Å
Fe ×1 at 0.3435 0.8405 0.6704; neighbours 8 Fe at 2.44–2.65 Å, 1 Co at 2.44 Å, 3 Sm at 3.10–3.23 Å
Fe ×1 at 0.3407 0.8430 0.1705; neighbours 9 Fe at 2.44–2.64 Å, 3 Sm at 3.11–3.24 Å
Fe ×1 at 0.3449 0.3428 0.9205; neighbours 1 Co at 2.45 Å, 8 Fe at 2.45–2.66 Å, 3 Sm at 3.08–3.22 Å
Fe ×1 at 0.3434 0.3408 0.4202; neighbours 1 Co at 2.44 Å, 8 Fe at 2.45–2.65 Å, 3 Sm at 3.08–3.22 Å
Fe ×1 at 0.8392 0.3450 0.6724; neighbours 7 Fe at 2.46–2.67 Å, 2 Co at 2.46 Å, 3 Sm at 3.06–3.21 Å
Fe ×1 at 0.8410 0.3426 0.1726; neighbours 8 Fe at 2.45–2.65 Å, 1 Co at 2.46 Å, 3 Sm at 3.06–3.22 Å
Co ×1 at 0.6603 0.1558 0.8302; neighbours 9 Fe at 2.43–2.63 Å, 3 Sm at 3.12–3.25 Å
Co ×1 at 0.6599 0.1555 0.3303; neighbours 9 Fe at 2.43–2.63 Å, 3 Sm at 3.12–3.24 Å
Co ×1 at 0.6602 0.6609 0.5778; neighbours 9 Fe at 2.44–2.63 Å, 3 Sm at 3.11–3.24 Å
Volume 519.0 Å³ per formula unit, formation energy 13 kJ/mol

FeCoSn
Space group P6_3/mmc (No. 194), 6 atoms in the conventional cell
Cell: a = 4.336 Å, c = 5.232 Å
Fe ×2 at 0.0000 0.0000 0.5000; neighbours 2 Fe at 2.62 Å, 6 Sn at 2.82 Å, 6 Co at 2.82 Å
Co ×2 at 0.6667 0.3333 0.2500; neighbours 5 Sn at 2.50–2.62 Å, 6 Fe at 2.82 Å
Sn ×2 at 0.6667 0.3333 0.7500; neighbours 5 Co at 2.50–2.62 Å, 6 Fe at 2.82 Å
Volume 42.6 Å³ per formula unit, formation energy 12 kJ/mol
Same arrangement of atoms: TiPtAl

FeCoSn
Space group P-3m1 (No. 164), 6 atoms in the conventional cell
Cell: a = 4.239 Å, c = 5.419 Å
Fe ×2 at 0.3333 0.6667 0.1626; neighbours 5 Sn at 2.58–2.83 Å, 6 Co at 2.60–3.05 Å, 3 Fe at 3.02 Å
Co ×1 at 0.0000 0.0000 0.5000; neighbours 6 Sn at 2.65 Å, 2 Co at 2.71 Å, 6 Fe at 3.05 Å
Co ×1 at 0.0000 0.0000 0.0000; neighbours 6 Fe at 2.60 Å, 2 Co at 2.71 Å, 6 Sn at 2.98 Å
Sn ×2 at 0.3333 0.6667 0.6852; neighbours 5 Fe at 2.58–2.83 Å, 6 Co at 2.65–2.98 Å, 3 Sn at 3.17 Å
Volume 42.2 Å³ per formula unit, formation energy 41 kJ/mol
Same arrangement of atoms: FeNiIn

FeCoSn4
Space group I422 (No. 97), 12 atoms in the conventional cell
Cell: a = 6.411 Å, c = 5.361 Å
Fe ×2 at 0.0000 0.0000 0.5000; neighbours 2 Co at 2.68 Å, 8 Sn at 2.75 Å
Co ×2 at 0.0000 0.0000 0.0000; neighbours 2 Fe at 2.68 Å, 8 Sn at 2.75 Å
Sn ×8 at 0.6631 0.1631 0.7500; neighbours 2 Co at 2.75 Å, 2 Fe at 2.75 Å, 11 Sn at 2.96–3.40 Å
Volume 110.2 Å³ per formula unit, formation energy -23 kJ/mol
Same arrangement of atoms: MnCoSn4, Th4PdAg, Hf4AlSi, Zr4NiCu


## Crystal structures (±0.07 eV/atom)

FeCoTe2
Space group P-3m1 (No. 164), 4 atoms in the conventional cell
Cell: a = 4.048 Å, c = 5.326 Å
Fe ×1 at 0.0000 0.0000 0.0000
Co ×1 at 0.0000 0.0000 0.5000
Te ×2 at 0.3333 0.6667 0.2579
Volume 75.6 Å³ per formula unit, formation energy −0.070 eV/atom
Same arrangement of atoms: CoNiAs2, CrNiSb2

ThFe3Co2
Space group P6/mmm (No. 191), 6 atoms in the conventional cell
Cell: a = 5.072 Å, c = 4.021 Å
Th ×1 at 0.0000 0.0000 0.0000
Fe ×3 at 0.5000 0.0000 0.5000
Co ×2 at 0.3333 0.6667 0.0000
Volume 89.6 Å³ per formula unit, formation energy −0.090 eV/atom
Same arrangement of atoms: LaRh2Ni3, LaCo2Ni3, SmCo2Ni3, LaNi2Cu3

ThFeCo4
Space group P-6m2 (No. 187), 6 atoms in the conventional cell
Cell: a = 5.035 Å, c = 3.945 Å
Th ×1 at 0.0000 0.0000 0.5000
Fe ×1 at 0.3333 0.6667 0.5000
Co ×1 at 0.6667 0.3333 0.5000
Co ×3 at 0.5011 0.0023 0.0000
Volume 86.6 Å³ per formula unit, formation energy −0.118 eV/atom
Same arrangement of atoms: ThFeNi4, SmCo4Cu, CeCo4Cu

Ti2FeCo
Space group Fm-3m (No. 225), 16 atoms in the conventional cell
Cell: a = 5.951 Å
Ti ×8 at 0.2500 0.2500 0.7500
Fe ×4 at 0.0000 0.5000 0.5000
Co ×4 at 0.0000 0.5000 0.0000
Volume 52.7 Å³ per formula unit, formation energy −0.355 eV/atom
Same arrangement of atoms: Zr2TcCu, VOs2Al, MnNiGa2, LiPt2Ge

YV2Fe5Co5
Space group Imm2 (No. 44), 26 atoms in the conventional cell
Cell: a = 4.681 Å, b = 8.442 Å, c = 8.387 Å
Y ×2 at 0.0000 0.0000 0.9982
V ×2 at 0.0000 0.0000 0.3606
V ×2 at 0.0000 0.0000 0.6397
Fe ×8 at 0.2506 0.7514 0.7502
Fe ×2 at 0.5000 0.0000 0.2246
Co ×4 at 0.0000 0.7237 0.5009
Co ×2 at 0.5000 0.0000 0.7764
Co ×4 at 0.5000 0.1402 0.4989
Volume 165.7 Å³ per formula unit, formation energy −0.057 eV/atom

FeCo2Zn
Space group Pm (No. 6), 4 atoms in the conventional cell
Cell: a = 2.480 Å, b = 3.987 Å, c = 4.865 Å, β = 102.65 °
Zn ×1 at 0.8797 0.0000 0.4980
Fe ×1 at 0.5994 0.5000 0.7582
Co ×1 at 0.1372 0.5000 0.2440
Co ×1 at 0.3836 0.0000 0.9998
Volume 46.9 Å³ per formula unit, formation energy 0.002 eV/atom

Zr2FeCo3
Space group R-3m (No. 166), 18 atoms in the conventional cell
Cell: a = 4.990 Å, c = 11.739 Å
Zr ×6 at 0.3333 0.6667 0.2932
Fe ×3 at 0.3333 0.6667 0.6667
Co ×9 at 0.0000 0.5000 0.5000
Volume 84.4 Å³ per formula unit, formation energy −0.322 eV/atom
Same arrangement of atoms: Hf2NiAl3, Zr2NiAl3, Hf2AgAl3, Yb2CuAl3

Zr2FeCo
Space group Fm-3m (No. 225), 16 atoms in the conventional cell
Cell: a = 6.364 Å
Zr ×8 at 0.7500 0.2500 0.7500
Fe ×4 at 0.5000 0.5000 0.0000
Co ×4 at 0.0000 0.0000 0.5000
Volume 64.4 Å³ per formula unit, formation energy −0.259 eV/atom
Same arrangement of atoms: RhCuZn2, PtAgCd2, LiEr2Ru, LiAu2In